# Crystal structure (computed, ±0.7 kcal/mol per atom)

### LiBi2I2O2
Space group P4mm (No. 99), 7 atoms in the conventional cell
Cell: a = 4.118 Å, c = 9.982 Å
Li ×1 at 0.5000 0.5000 0.5784; neighbours 5 I at 2.67–3.02 Å
Bi ×1 at 0.5000 0.5000 0.9047; neighbours 4 O at 2.30 Å, 4 I at 3.81 Å
Bi ×1 at 0.0000 0.0000 0.1256; neighbours 4 O at 2.37 Å, 4 I at 3.45 Å
I ×1 at 0.0000 0.0000 0.6583; neighbours 4 Li at 3.02 Å, 4 Bi at 3.81 Å
I ×1 at 0.5000 0.5000 0.3108; neighbours 1 Li at 2.67 Å, 4 Bi at 3.45 Å
O ×2 at 0.5000 0.0000 0.0080; neighbours 4 Bi at 2.30–2.37 Å
Volume 169.2 Å³ per formula unit, formation energy -153 kcal/mol